# Crystal structure (calculated, machine-learned potential, ±0.03 eV/atom)

### AgFe2Mo3O12
Space group P-1 (No. 2), 36 atoms in the conventional cell
Cell: a = 6.893 Å, b = 6.902 Å, c = 10.858 Å, α = 83.45 °, β = 81.58 °, γ = 81.34 °
Fe ×2 at 0.1755 0.8195 0.5057; neighbours 6 O at 2.03–2.10 Å
Fe ×2 at 0.7693 0.7719 0.1051; neighbours 6 O at 1.98–2.03 Å
Ag ×2 at 0.4119 0.1426 0.2237; neighbours 4 O at 2.27–2.51 Å
Mo ×2 at 0.7044 0.7183 0.4536; neighbours 4 O at 1.74–1.80 Å
Mo ×2 at 0.8991 0.2391 0.1466; neighbours 4 O at 1.73–1.80 Å
Mo ×2 at 0.7180 0.2834 0.8154; neighbours 4 O at 1.72–1.79 Å
O ×2 at 0.4889 0.7883 0.0800; neighbours 1 Mo at 1.78 Å, 1 Fe at 1.98 Å
O ×2 at 0.7907 0.4764 0.5025; neighbours 1 Mo at 1.74 Å, 1 Fe at 2.03 Å
O ×2 at 0.4690 0.7908 0.5346; neighbours 1 Mo at 1.76 Å, 1 Fe at 2.07 Å
O ×2 at 0.7549 0.1408 0.6850; neighbours 1 Mo at 1.78 Å, 1 Fe at 2.05 Å, 1 Ag at 2.46 Å
O ×2 at 0.9384 0.2466 0.8893; neighbours 1 Mo at 1.79 Å, 1 Fe at 2.01 Å
O ×2 at 0.8474 0.8198 0.9203; neighbours 1 Mo at 1.80 Å, 1 Fe at 2.00 Å, 1 Ag at 2.51 Å
O ×2 at 0.2579 0.9368 0.8735; neighbours 1 Mo at 1.79 Å, 1 Fe at 2.03 Å, 1 Ag at 2.38 Å
O ×2 at 0.3053 0.2629 0.7096; neighbours 1 Mo at 1.77 Å, 1 Fe at 2.00 Å
O ×2 at 0.8730 0.8748 0.4865; neighbours 1 Mo at 1.80 Å, 2 Fe at 2.10 Å
O ×2 at 0.3299 0.4712 0.2356; neighbours 1 Mo at 1.72 Å, 1 Ag at 2.27 Å
O ×2 at 0.2028 0.5195 0.9018; neighbours 1 Mo at 1.76 Å, 1 Fe at 2.00 Å
O ×2 at 0.9057 0.2286 0.3059; neighbours 1 Mo at 1.73 Å, 1 Fe at 2.04 Å
Volume 251.5 Å³ per formula unit, formation energy -1.752 eV/atom